# Crystal structure (calculated, ±0.03 eV/atom)

Cs2CuPrBr6
Space group Fm-3m (No. 225), 40 atoms in the conventional cell
Cell: a = 11.029 Å
Cs ×8 at 0.2500 0.2500 0.2500; neighbours 12 Br at 3.90 Å
Pr ×4 at 0.0000 0.5000 0.5000; neighbours 6 Br at 2.85 Å
Cu ×4 at 0.0000 0.5000 0.0000; neighbours 6 Br at 2.66 Å
Br ×24 at 0.7416 0.0000 0.0000; neighbours 1 Cu at 2.66 Å, 1 Pr at 2.85 Å, 4 Cs at 3.90 Å
Volume 335.4 Å³ per formula unit, formation energy -1.816 eV/atom
Same arrangement of atoms: Rb2HgScCl6, Ba2SrUO6, K2YInCl6, Sr2NdFeO6